Polymorphs of K2FeH4S2O10 (computed, from a machine-learned potential, ±3 kcal/mol)

A) P-1, 216.7 Å³ per formula unit, relative energy 0.0 kcal/mol; a = 6.445 Å, b = 7.239 Å, c = 10.593 Å, α = 72.7 °, β = 73.8 °, γ = 69.5 °
   K: 9 O at 2.71–3.27 Å
   Fe: 6 O at 2.09–2.15 Å
   H: 1 O at 0.97 Å
   S: 4 O at 1.46–1.49 Å
   O: 0 to 1 S at 1.46–1.49 Å, 0 to 1 Fe at 2.09–2.15 Å, 1 to 2 K at 2.71–3.27 Å, 0 to 2 H at 0.97 Å
B) P-1, 217.7 Å³ per formula unit, relative energy 0.8 kcal/mol; a = 5.352 Å, b = 6.405 Å, c = 7.216 Å, α = 110.2 °, β = 95.6 °, γ = 106.2 °
   K: 10 O at 2.72–3.47 Å
   Fe: 6 O at 2.10–2.13 Å
   H: 1 O at 0.97 Å
   S: 4 O at 1.46–1.49 Å
   O: 0 to 1 S at 1.46–1.49 Å, 0 to 1 Fe at 2.10–2.13 Å, 1 to 3 K at 2.72–3.47 Å, 0 to 2 H at 0.97 Å